Crystal structures of K2Li2NiO4 (computed, ±7 meV/atom)

a) P1, 122.2 Å³ per formula unit, relative energy 0 meV/atom
   K: 7 to 9 O at 2.54–3.53 Å
   Li: 4 O at 1.85–2.14 Å
   Ni: 4 O at 1.74–1.90 Å
   O: 1 Ni at 1.74–1.90 Å, 2 to 6 K at 2.54–3.53 Å, 0 to 4 Li at 1.85–2.14 Å

b) P2_1/c, 123.3 Å³ per formula unit, relative energy 17 meV/atom
   K: 7 to 9 O at 2.64–3.50 Å
   Li: 4 O at 1.92–2.04 Å
   Ni: 4 O at 1.77–1.81 Å
   O: 1 Ni at 1.77–1.81 Å, 1 to 3 Li at 1.92–2.04 Å, 3 to 5 K at 2.64–3.50 Å

---

Crystal structures of K2LiAlF6 (±1.5 kcal/mol)

1) Fm-3m, 117.5 Å³ per formula unit, relative energy 0.0 kcal/mol; a = 7.775 Å
   K: 12 F at 2.75 Å
   Li: 6 F at 2.08 Å
   Al: 6 F at 1.81 Å
   F: 1 Al at 1.81 Å, 1 Li at 2.08 Å, 4 K at 2.75 Å

2) P-3m1, 120.1 Å³ per formula unit, relative energy 0.5 kcal/mol; a = 5.539 Å, c = 13.564 Å
   K: 12 F at 2.72–3.00 Å
   Li: 6 F at 1.94–2.11 Å
   Al: 6 F at 1.80 Å
   F: 1 Al at 1.80 Å, 1 Li at 1.94–2.11 Å, 4 K at 2.72–3.00 Å

3) I4/mmm, 117.4 Å³ per formula unit, relative energy 0.0 kcal/mol; a = 5.488 Å, c = 7.799 Å
   K: 12 F at 2.75 Å
   Li: 6 F at 2.07–2.09 Å
   Al: 6 F at 1.81 Å
   F: 1 Al at 1.81 Å, 1 Li at 2.07–2.09 Å, 4 K at 2.75 Å

---

Crystal structures of K2LiAlH6 (±6 kJ/mol)

A) R-3m, 117.9 Å³ per formula unit, relative energy 0.0 kJ/mol
   K: 12 H at 2.76–2.81 Å
   K: 12 H at 2.77–2.86 Å
   Li: 6 H at 1.99 Å
   Al: 6 H at 1.76 Å
   Al: 6 H at 1.75 Å
   H: 1 Al at 1.76 Å, 1 Li at 1.99 Å, 4 K at 2.77–2.86 Å
   H: 1 Al at 1.75 Å, 1 Li at 2.00 Å, 4 K at 2.76–2.80 Å

B) Fm-3m, 114.3 Å³ per formula unit, relative energy 6.0 kJ/mol
   K: 12 H at 2.73 Å
   Li: 6 H at 2.09 Å
   Al: 6 H at 1.77 Å
   H: 1 Al at 1.77 Å, 1 Li at 2.09 Å, 4 K at 2.73 Å